Lowest-energy products of mixtures of solids, 0 K (calculated, from a machine-learned potential)

5 RbCl + 5 DyCl3 → Rb3DyCl6 + 2 RbDy2Cl7   -1.86 ± 0.2 eV
LaF3 + Cr: no products of lower energy found

---

Rb2LiVCl6 polymorphs (±6 kJ/mol)

a) Fm-3m, 236.9 Å³ per formula unit, energy above the lowest 5.8 kJ/mol; a = 9.822 Å
   Rb (0.250, 0.750, 0.250): 12 Cl at 3.47 Å
   Li (0.000, 0.000, 0.000): 6 Cl at 2.53 Å
   V (0.500, 0.000, 0.000): 6 Cl at 2.38 Å
   Cl (0.742, 0.000, 0.000): 1 V at 2.38 Å, 1 Li at 2.53 Å, 4 Rb at 3.47 Å
b) P-3m1, 244.9 Å³ per formula unit, energy above the lowest 0.0 kJ/mol; a = 6.901 Å, c = 5.937 Å
   Rb (0.333, 0.667, 0.757): 12 Cl at 3.45–3.72 Å
   Li (0.000, 0.000, 0.500): 6 Cl at 2.48 Å
   V (0.000, 0.000, 0.000): 6 Cl at 2.38 Å
   Cl (0.839, 0.161, 0.765): 1 V at 2.38 Å, 1 Li at 2.48 Å, 4 Rb at 3.45–3.72 Å

---

RbCl polymorphs (±0.3 kcal/mol)

a) Pm-3m, 58.2 Å³ per formula unit, relative energy 0.8 kcal/mol
   Rb: 8 Cl at 3.36 Å
   Cl: 8 Rb at 3.36 Å

b) Fm-3m, 69.4 Å³ per formula unit, relative energy 0.0 kcal/mol
   Rb: 6 Cl at 3.26 Å
   Cl: 6 Rb at 3.26 Å